# Relaxed crystal structure (computed, ±0.05 eV per atom)

NiH12Cl2O12
Space group P1 (No. 1), 108 atoms in the conventional cell
Cell: a = 9.667 Å, b = 10.288 Å, c = 13.428 Å, α = 83.86 °, β = 82.01 °, γ = 79.96 °
Ni: neighbours 2 to 6 O at 1.87–2.35 Å, 0 to 2 Cl at 2.20–2.35 Å
H: neighbours 1 O at 0.96–1.00 Å
Cl: neighbours 0 to 1 Cl at 2.02 Å, 0 to 2 Ni at 2.20–2.35 Å
O: neighbours 0 to 2 H at 0.96–1.00 Å, 0 to 1 Ni at 1.87–2.35 Å, 0 to 1 O at 1.20–1.32 Å
Volume 324.4 Å³ per formula unit, formation energy -21.08 eV per formula unit

* * *

# Crystal structures of NiCl2O6 (±1.4 kcal/mol)

1) P-1, 184.1 Å³ per formula unit, energy above the lowest 0.0 kcal/mol
   Ni: 4 O at 1.86 Å
   Cl: 2 O at 1.57–1.59 Å
   O: 0 to 1 Cl at 1.57–1.59 Å, 0 to 1 Ni at 1.86 Å, 0 to 1 O at 1.20 Å

2) P1, 159.6 Å³ per formula unit, energy above the lowest 123.4 kcal/mol
   Ni: 4 O at 1.80 Å, 2 Cl at 2.19 Å
   Cl: 1 Ni at 2.19 Å
   O: 0 to 1 Ni at 1.80 Å, 0 to 1 O at 1.21 Å

3) C2/m, 123.7 Å³ per formula unit, energy above the lowest 30.9 kcal/mol
   Ni: 4 O at 1.94 Å, 2 Cl at 2.55 Å
   Cl: 2 Cl at 2.44 Å, 1 Ni at 2.55 Å
   O: 1 to 2 O at 1.34 Å, 0 to 1 Ni at 1.94 Å

* * *

# Mixtures of solids and their lowest-energy products at 0 K

2 NiCl2 + Pa -> 2 Ni + PaCl4   −107 ± 3 kcal/mol
DyI3 + La -> Dy + LaI3   −21 ± 2 kcal/mol
2 CsF + SnF4 -> Cs2SnF6   −61 ± 1.5 kcal/mol
RhI3 + Cr -> Rh + CrI3   −23 ± 2 kcal/mol
CCl4 + MgCl2: no products of lower energy found
YF3 + Sn: no products of lower energy found

* * *

# Crystal structures of NiH12Cl2O12 (±4 kcal/mol)

1) P1, 324.4 Å³ per formula unit, energy above the lowest 42.2 kcal/mol
   Ni: 2 to 6 O at 1.87–2.35 Å, 0 to 2 Cl at 2.20–2.35 Å
   H: 1 O at 0.96–1.00 Å
   Cl: 0 to 1 Cl at 2.02 Å, 0 to 2 Ni at 2.20–2.35 Å
   O: 0 to 2 H at 0.96–1.00 Å, 0 to 1 Ni at 1.87–2.35 Å, 0 to 1 O at 1.20–1.32 Å
2) Pa-3, 261.0 Å³ per formula unit, energy above the lowest 0.0 kcal/mol
   Ni: 6 O at 2.05 Å
   H: 1 O at 0.97 Å
   Cl: 3 O at 1.49 Å
   O: 0 to 1 Cl at 1.49 Å, 0 to 2 H at 0.97 Å, 0 to 1 Ni at 2.05 Å

* * *

# Crystal structures of NiH8Cl2O4 (±2 kcal/mol)

A) P2_1, 144.5 Å³ per formula unit, energy above the lowest 0.0 kcal/mol; a = 5.919 Å, b = 9.170 Å, c = 10.833 Å, β = 100.5 °
   Ni: 4 O at 2.04–2.12 Å, 2 Cl at 2.36–2.40 Å
   H: 1 O at 0.97 Å
   Cl: 1 Ni at 2.36–2.40 Å
   O: 2 H at 0.97 Å, 1 Ni at 2.04–2.12 Å
B) Pc, 145.2 Å³ per formula unit, energy above the lowest 0.0 kcal/mol; a = 5.917 Å, b = 9.201 Å, c = 11.415 Å, β = 110.8 °
   Ni: 4 O at 2.03–2.09 Å, 2 Cl at 2.36–2.40 Å
   H: 1 O at 0.97 Å
   Cl: 1 Ni at 2.36–2.40 Å
   O: 2 H at 0.97 Å, 1 Ni at 2.03–2.09 Å
C) P1, 145.1 Å³ per formula unit, energy above the lowest 0.0 kcal/mol; a = 5.914 Å, b = 9.197 Å, c = 10.833 Å, α = 89.9 °, β = 80.0 °, γ = 90.0 °
   Ni: 4 O at 2.03–2.09 Å, 2 Cl at 2.36–2.41 Å
   H: 1 O at 0.97 Å
   Cl: 1 Ni at 2.36–2.41 Å
   O: 2 H at 0.97 Å, 1 Ni at 2.03–2.09 Å

* * *

# Numbers of Cl neighbours of Ni, 58 sites with Cl alone

neighbours  share
3           9%
4           47%
5           9%
6           36%

* * *

# Median bond lengths in relaxed crystals

bond   neighbours  average length, median (Å)  average length, middle 80% (Å)  crystals  example
Ni–Cl  4           2.34                        2.19–2.39                       13        NiH6Cl2
Ni–Cl  6           2.40                        2.38–2.42                       16        NiAl2Cl8

* * *

# Mixtures of solids and their lowest-energy products at 0 K

NiCl2 + SnCl2: no products of lower energy found
UTe3 + RuTe2: no products of lower energy found
BeF2 + BiF3: no products of lower energy found